T5Re24, T = Ti, Zr and Hf, space group I-43m (No. 217) (calculated, from a machine-learned potential, ±1.2 kcal/mol per atom)

| compound | a (Å) | volume per formula unit (Å³) | T–Re distance (Å) | formation energy (kcal/mol) |
| --- | --- | --- | --- | --- |
| Ti5Re24 | 9.579 | 439.4 | 2.70 | -130 |
| Zr5Re24 | 9.714 | 458.2 | 2.77 | -146 |
| Hf5Re24 | 9.693 | 455.3 | 2.76 | -166 |